# Crystal structures (calculated, ±0.03 eV/atom)

### Li4CO4
Space group Pc (No. 7), 18 atoms in the conventional cell
Cell: a = 4.558 Å, b = 5.407 Å, c = 7.512 Å, β = 125.92 °
Li ×2 at 0.3520 0.6699 0.9609; neighbours 4 O at 1.92–2.03 Å
Li ×2 at 0.5517 0.9405 0.5935; neighbours 5 O at 1.92–2.40 Å
Li ×2 at 0.7771 0.5312 0.3649; neighbours 3 O at 1.83–1.90 Å
Li ×2 at 0.9309 0.0514 0.9637; neighbours 6 O at 1.98–2.45 Å
C ×2 at 0.1423 0.8038 0.2456; neighbours 4 O at 1.38–1.43 Å
O ×2 at 0.4482 0.8010 0.2440; neighbours 1 C at 1.40 Å, 5 Li at 1.90–2.45 Å
O ×2 at 0.2101 0.6712 0.4263; neighbours 1 C at 1.40 Å, 4 Li at 1.90–2.09 Å
O ×2 at 0.8399 0.7198 0.0484; neighbours 1 C at 1.38 Å, 4 Li at 1.83–2.40 Å
O ×2 at 0.0716 0.0535 0.2714; neighbours 1 C at 1.43 Å, 5 Li at 1.92–2.19 Å
Volume 75.0 Å³ per formula unit, formation energy −1.972 eV/atom

---

### Li4CO4
Space group Cm (No. 8), 18 atoms in the conventional cell
Cell: a = 6.648 Å, b = 6.176 Å, c = 4.566 Å, β = 130.21 °
Li ×2 at 0.3447 0.5000 0.8373; neighbours 4 O at 1.85–2.03 Å
Li ×4 at 0.1316 0.7207 0.0933; neighbours 4 O at 1.87–1.97 Å
Li ×2 at 0.9137 0.5000 0.2743; neighbours 3 O at 1.82–1.92 Å
C ×2 at 0.6323 0.5000 0.5981; neighbours 4 O at 1.38–1.42 Å
O ×2 at 0.6672 0.5000 0.3306; neighbours 1 C at 1.38 Å, 4 Li at 1.82–1.97 Å
O ×2 at 0.3645 0.5000 0.4203; neighbours 1 C at 1.40 Å, 3 Li at 1.87–1.99 Å
O ×4 at 0.7563 0.6846 0.8371; neighbours 1 C at 1.42 Å, 4 Li at 1.91–2.03 Å
Volume 71.6 Å³ per formula unit, formation energy −1.938 eV/atom

---

### Li4CO4
Space group P-43m (No. 215), 9 atoms in the conventional cell
Cell: a = 4.054 Å
Li ×4 at 0.2197 0.7803 0.2197; neighbours 6 O at 2.01–2.15 Å
C ×1 at 0.5000 0.5000 0.5000; neighbours 4 O at 1.42 Å
O ×4 at 0.2982 0.7018 0.7018; neighbours 1 C at 1.42 Å, 6 Li at 2.01–2.15 Å
Volume 66.6 Å³ per formula unit, formation energy −1.787 eV/atom

---

### Li4CO4
Space group R3m (No. 160), 27 atoms in the conventional cell
Cell: a = 5.810 Å, c = 6.924 Å
Li ×3 at 0.0000 0.0000 0.7685; neighbours 6 O at 2.00–2.18 Å
Li ×9 at 0.8103 0.6205 0.4106; neighbours 6 O at 1.96–2.24 Å
C ×3 at 0.0000 0.0000 0.4835; neighbours 4 O at 1.42 Å
O ×9 at 0.1325 0.8675 0.5524; neighbours 1 C at 1.42 Å, 6 Li at 1.96–2.24 Å
O ×3 at 0.0000 0.0000 0.2784; neighbours 1 C at 1.42 Å, 6 Li at 2.01–2.12 Å
Volume 67.5 Å³ per formula unit, formation energy −1.787 eV/atom

---

# Crystal structures (±0.03 eV per atom)

### LiC2O5
Space group P1 (No. 1), 8 atoms in the conventional cell
Cell: a = 3.414 Å, b = 5.092 Å, c = 7.218 Å, α = 70.36 °, β = 86.41 °, γ = 73.00 °
Li ×1 at 0.5250 0.2514 0.5696
C ×1 at 0.1323 0.8861 0.2739
C ×1 at 0.4899 0.6076 0.8517
O ×1 at 0.8943 0.1050 0.1917
O ×1 at 0.0891 0.1062 0.5614
O ×1 at 0.3734 0.6634 0.3468
O ×1 at 0.4096 0.4419 0.7940
O ×1 at 0.5722 0.7657 0.9159
Volume 112.9 Å³ per formula unit, formation energy -10.43 eV per formula unit

### Li2CO3
Space group C2/c (No. 15), 24 atoms in the conventional cell
Cell: a = 8.296 Å, b = 4.951 Å, c = 6.101 Å, β = 114.49 °
Li ×8 at 0.3031 0.9472 0.1645
C ×4 at 0.5000 0.5665 0.7500
O ×4 at 0.5000 0.8228 0.7500
O ×8 at 0.8530 0.9357 0.6872
Volume 57.0 Å³ per formula unit, formation energy -12.72 eV per formula unit